## Relaxed crystal structures (computed, machine-learned potential, ±5 kJ/mol per atom)

### BNH6
Space group Pmn2_1 (No. 31), 16 atoms in the conventional cell
Cell: a = 5.538 Å, b = 4.526 Å, c = 4.943 Å
B ×2 at 0.5000 0.1557 0.9941; neighbours 3 H at 1.21 Å, 1 N at 1.59 Å
H ×4 at 0.8195 0.7461 0.3881; neighbours 1 B at 1.21 Å
H ×4 at 0.8516 0.8240 0.9023; neighbours 1 N at 1.02 Å
H ×2 at 0.0000 0.1137 0.4873; neighbours 1 B at 1.22 Å
H ×2 at 0.5000 0.4769 0.3243; neighbours 1 N at 1.02 Å
N ×2 at 0.0000 0.7466 0.8030; neighbours 3 H at 1.02 Å, 1 B at 1.59 Å
Volume 61.9 Å³ per formula unit, formation energy -215 kJ/mol

### NaH8BN2
Space group P2_1/c (No. 14), 48 atoms in the conventional cell
Cell: a = 7.422 Å, b = 6.304 Å, c = 9.008 Å, β = 106.80 °
Na ×4 at 0.9046 0.2645 0.3495; neighbours 3 H at 2.37–2.46 Å, 2 N at 2.44 Å, 3 B at 2.98 Å
B ×4 at 0.1802 0.2705 0.6663; neighbours 4 H at 1.22 Å, 3 Na at 2.98 Å
H ×4 at 0.0551 0.1372 0.6358; neighbours 1 B at 1.22 Å
H ×4 at 0.1617 0.3877 0.5545; neighbours 1 B at 1.22 Å, 2 Na at 2.37–2.46 Å
H ×4 at 0.3330 0.1830 0.6967; neighbours 1 B at 1.22 Å
H ×4 at 0.1705 0.3765 0.7779; neighbours 1 B at 1.23 Å, 1 Na at 2.42 Å
H ×4 at 0.5260 0.2939 0.8968; neighbours 1 N at 1.02 Å
H ×4 at 0.6808 0.4529 0.0088; neighbours 1 N at 1.01 Å
H ×4 at 0.5393 0.1751 0.1322; neighbours 1 N at 1.02 Å
H ×4 at 0.6927 0.0236 0.0845; neighbours 1 N at 1.01 Å
N ×4 at 0.6656 0.1751 0.1092; neighbours 2 H at 1.01 Å, 1 N at 1.44 Å, 1 Na at 2.44 Å
N ×4 at 0.6567 0.3001 0.9739; neighbours 2 H at 1.01 Å, 1 N at 1.44 Å, 1 Na at 2.45 Å
Volume 100.9 Å³ per formula unit, formation energy -251 kJ/mol

### H6B6NO6
Space group P2_1/c (No. 14), 76 atoms in the conventional cell
Cell: a = 7.410 Å, b = 10.264 Å, c = 11.401 Å, β = 128.93 °
B ×4 at 0.6080 0.9782 0.9022; neighbours 1 O at 1.40 Å, 5 B at 1.72–1.95 Å
B ×4 at 0.3392 0.9157 0.8275; neighbours 1 O at 1.40 Å, 5 B at 1.72–1.96 Å
B ×4 at 0.5905 0.8453 0.0048; neighbours 1 O at 1.36 Å, 5 B at 1.80–1.88 Å
B ×4 at 0.7968 0.9810 0.1214; neighbours 1 O at 1.35 Å, 5 B at 1.77–1.95 Å
B ×4 at 0.6717 0.1226 0.0082; neighbours 1 O at 1.38 Å, 5 B at 1.77–1.96 Å
B ×4 at 0.3799 0.0927 0.8365; neighbours 1 O at 1.43 Å, 5 B at 1.79–1.83 Å
H ×4 at 0.6805 0.8657 0.7939; neighbours 1 O at 0.97 Å
H ×4 at 0.0827 0.7942 0.6817; neighbours 1 O at 0.97 Å
H ×4 at 0.6828 0.7028 0.9331; neighbours 1 O at 0.98 Å
H ×4 at 0.1162 0.9799 0.1863; neighbours 1 O at 0.98 Å
H ×4 at 0.7694 0.2664 0.9390; neighbours 1 O at 0.98 Å
H ×4 at 0.1161 0.1947 0.6600; neighbours 1 O at 0.97 Å
N ×4 at 0.4572 0.9786 0.5209; neighbours 1 N at 1.10 Å
O ×4 at 0.7230 0.9493 0.8443; neighbours 1 H at 0.97 Å, 1 B at 1.40 Å
O ×4 at 0.2109 0.8392 0.6971; neighbours 1 H at 0.97 Å, 1 B at 1.40 Å
O ×4 at 0.6919 0.7300 0.0190; neighbours 1 H at 0.98 Å, 1 B at 1.36 Å
O ×4 at 0.0237 0.9470 0.2148; neighbours 1 H at 0.98 Å, 1 B at 1.35 Å
O ×4 at 0.8150 0.2230 0.0302; neighbours 1 H at 0.98 Å, 1 B at 1.38 Å
O ×4 at 0.2781 0.1759 0.7086; neighbours 1 H at 0.97 Å, 1 B at 1.43 Å
Volume 168.7 Å³ per formula unit, formation energy -1948 kJ/mol

### H4B5NO8
Space group Pbca (No. 61), 144 atoms in the conventional cell
Cell: a = 7.477 Å, b = 12.012 Å, c = 14.640 Å
B ×8 at 0.0419 0.2759 0.8717; neighbours 4 O at 1.46 Å
B ×8 at 0.9043 0.0971 0.9193; neighbours 3 O at 1.34–1.39 Å
B ×8 at 0.9724 0.4729 0.8433; neighbours 3 O at 1.34–1.38 Å
B ×8 at 0.1914 0.4291 0.9542; neighbours 3 O at 1.35–1.38 Å
B ×8 at 0.0811 0.1011 0.7856; neighbours 3 O at 1.35–1.39 Å
H ×8 at 0.5617 0.3842 0.8721; neighbours 1 N at 1.02 Å
H ×8 at 0.5906 0.2671 0.8138; neighbours 1 N at 1.03 Å
H ×8 at 0.4452 0.2722 0.9024; neighbours 1 N at 1.02 Å
H ×8 at 0.6672 0.2759 0.9208; neighbours 1 N at 1.02 Å
N ×8 at 0.5658 0.2992 0.8779; neighbours 4 H at 1.02 Å
O ×8 at 0.8029 0.0330 0.9775; neighbours 2 B at 1.38 Å
O ×8 at 0.9188 0.2081 0.9266; neighbours 2 B at 1.34–1.47 Å
O ×8 at 0.1255 0.2085 0.7999; neighbours 2 B at 1.35–1.47 Å
O ×8 at 0.9405 0.3650 0.8272; neighbours 2 B at 1.34–1.46 Å
O ×8 at 0.1796 0.3204 0.9326; neighbours 2 B at 1.35–1.46 Å
O ×8 at 0.6180 0.0560 0.7974; neighbours 2 B at 1.36–1.38 Å
O ×8 at 0.9918 0.0388 0.8509; neighbours 2 B at 1.39 Å
O ×8 at 0.4049 0.0090 0.9077; neighbours 2 B at 1.38 Å
Volume 164.3 Å³ per formula unit, formation energy -3609 kJ/mol

### H4B3NO5
Space group C2/c (No. 15), 104 atoms in the conventional cell
Cell: a = 9.714 Å, b = 8.779 Å, c = 9.193 Å, β = 103.66 °
B ×8 at 0.7957 0.0025 0.7666; neighbours 4 O at 1.45–1.51 Å
B ×8 at 0.6771 0.2463 0.8185; neighbours 3 O at 1.36–1.38 Å
B ×8 at 0.0731 0.9604 0.9330; neighbours 4 O at 1.42–1.53 Å
H ×8 at 0.3948 0.7562 0.6133; neighbours 1 N at 1.03 Å
H ×8 at 0.4976 0.8165 0.5025; neighbours 1 N at 1.03 Å
H ×8 at 0.4435 0.9392 0.6250; neighbours 1 N at 1.02 Å
H ×8 at 0.3276 0.8779 0.4769; neighbours 1 N at 1.03 Å
N ×8 at 0.4190 0.8485 0.5545; neighbours 4 H at 1.02 Å
O ×8 at 0.9179 0.0092 0.9035; neighbours 3 B at 1.51–1.53 Å
O ×8 at 0.8434 0.0560 0.6368; neighbours 2 B at 1.42–1.46 Å
O ×8 at 0.2516 0.8445 0.7527; neighbours 2 B at 1.36–1.46 Å
O ×8 at 0.6818 0.0923 0.7998; neighbours 2 B at 1.36–1.45 Å
O ×8 at 0.5892 0.3004 0.9049; neighbours 2 B at 1.38–1.44 Å
Volume 95.2 Å³ per formula unit, formation energy -2307 kJ/mol

### H8B5NO12
Space group C2/c (No. 15), 104 atoms in the conventional cell
Cell: a = 11.751 Å, b = 8.416 Å, c = 10.921 Å, β = 95.98 °
B ×4 at 0.0000 0.1223 0.7500; neighbours 4 O at 1.41–1.51 Å
B ×8 at 0.9592 0.3010 0.5656; neighbours 3 O at 1.33–1.43 Å
B ×8 at 0.6032 0.6000 0.5716; neighbours 3 O at 1.35–1.38 Å
H ×8 at 0.6624 0.3721 0.7485; neighbours 1 O at 0.97 Å
H ×8 at 0.7921 0.3459 0.7709; neighbours 1 O at 0.96 Å
H ×8 at 0.6998 0.5823 0.4372; neighbours 1 O at 0.99 Å
H ×8 at 0.8205 0.4341 0.5278; neighbours 1 O at 0.97 Å
N ×4 at 0.0000 0.6137 0.7500
O ×8 at 0.8894 0.3955 0.4952; neighbours 1 H at 0.97 Å, 1 B at 1.33 Å
O ×8 at 0.0556 0.2402 0.5252; neighbours 2 B at 1.36–1.38 Å
O ×8 at 0.6823 0.5239 0.5119; neighbours 1 H at 0.99 Å, 1 B at 1.35 Å
O ×8 at 0.9289 0.2522 0.6838; neighbours 2 B at 1.43–1.51 Å
O ×8 at 0.5649 0.5319 0.6734; neighbours 2 B at 1.37–1.41 Å
O ×8 at 0.7219 0.3277 0.8070; neighbours 2 H at 0.96 Å
Volume 268.5 Å³ per formula unit, formation energy -3823 kJ/mol